## Crystal structures (computed, machine-learned potential, ±0.03 eV/atom)

Mg2S2O13
Space group C2/c (No. 15), 136 atoms in the conventional cell
Cell: a = 21.820 Å, b = 10.440 Å, c = 9.945 Å, β = 97.80 °
Mg ×8 at 0.3559 0.6041 0.5693
Mg ×8 at 0.4279 0.1349 0.3946
S ×8 at 0.3573 0.3982 0.3272
S ×8 at 0.0770 0.6247 0.4417
O ×8 at 0.3361 0.4966 0.4155
O ×8 at 0.4048 0.4494 0.2484
O ×8 at 0.3062 0.3574 0.2235
O ×8 at 0.3821 0.2911 0.4133
O ×8 at 0.1162 0.7341 0.4877
O ×8 at 0.0139 0.6501 0.4700
O ×8 at 0.1019 0.5110 0.5156
O ×8 at 0.0768 0.6041 0.2963
O ×8 at 0.0139 0.9508 0.4950
O ×8 at 0.3676 0.7767 0.2063
O ×8 at 0.2463 0.6119 0.1252
O ×8 at 0.2862 0.0798 0.2919
O ×8 at 0.4229 0.2142 0.7099
Volume 280.6 Å³ per formula unit, formation energy -1.509 eV/atom

---

Mg3S2O12
Space group Pbcm (No. 57), 68 atoms in the conventional cell
Cell: a = 7.447 Å, b = 9.111 Å, c = 12.795 Å
Mg ×4 at 0.8289 0.2318 0.2500
Mg ×8 at 0.4685 0.0139 0.3726
S ×4 at 0.7786 0.8723 0.2500
S ×4 at 0.7210 0.2500 0.0000
O ×4 at 0.8811 0.0091 0.2500
O ×8 at 0.6619 0.8645 0.3439
O ×4 at 0.8991 0.7458 0.2500
O ×8 at 0.8297 0.2539 0.0929
O ×8 at 0.6007 0.1176 0.0024
O ×4 at 0.5740 0.1386 0.2500
O ×4 at 0.3192 0.9266 0.2500
O ×8 at 0.2222 0.1299 0.4234
Volume 217.0 Å³ per formula unit, formation energy -1.477 eV/atom

---

MgSO3
Space group P2_1/c (No. 14), 20 atoms in the conventional cell
Cell: a = 4.258 Å, b = 8.664 Å, c = 6.398 Å, β = 92.54 °
Mg ×4 at 0.2742 0.2239 0.5355
S ×4 at 0.2467 0.5710 0.7071
O ×4 at 0.4058 0.1132 0.8177
O ×4 at 0.2555 0.3990 0.7596
O ×4 at 0.1875 0.6524 0.9137
Volume 58.9 Å³ per formula unit, formation energy -2.119 eV/atom

---

MgSO4
Space group Pnma (No. 62), 24 atoms in the conventional cell
Cell: a = 9.722 Å, b = 5.856 Å, c = 4.803 Å
Mg ×4 at 0.2797 0.7500 0.9325
S ×4 at 0.4060 0.2500 0.8742
O ×8 at 0.3382 0.4490 0.7372
O ×4 at 0.1197 0.7500 0.6719
O ×4 at 0.4472 0.7500 0.1794
Volume 68.4 Å³ per formula unit, formation energy -2.245 eV/atom

---

MgSO9
Space group P1 (No. 1), 11 atoms in the conventional cell
Cell: a = 3.762 Å, b = 6.084 Å, c = 8.109 Å, α = 106.42 °, β = 97.20 °, γ = 90.94 °
Mg ×1 at 0.8809 0.9173 0.9861
S ×1 at 0.0629 0.4097 0.9147
O ×1 at 0.9225 0.6068 0.0349
O ×1 at 0.7697 0.6825 0.7305
O ×1 at 0.8538 0.1963 0.8968
O ×1 at 0.4890 0.5019 0.3184
O ×1 at 0.2684 0.4249 0.3860
O ×1 at 0.2287 0.0063 0.5490
O ×1 at 0.8388 0.4678 0.7030
O ×1 at 0.4028 0.9733 0.0585
O ×1 at 0.0053 0.9518 0.4222
Volume 176.3 Å³ per formula unit, formation energy -0.677 eV/atom

---

Mg2Ta10Si9S9O72
Space group P1 (No. 1), 102 atoms in the conventional cell
Cell: a = 8.637 Å, b = 8.668 Å, c = 22.204 Å, α = 89.23 °, β = 89.68 °, γ = 60.36 °
Mg: neighbours 6 O at 1.89–2.28 Å
Ta: neighbours 6 O at 1.80–2.22 Å
Si: neighbours 4 O at 1.54–1.72 Å
S: neighbours 4 O at 1.42–1.54 Å
O: neighbours 0 to 1 S at 1.42–1.54 Å, 0 to 1 Ta at 1.80–2.22 Å, 0 to 1 Si at 1.54–1.72 Å, 0 to 1 Mg at 1.89–2.28 Å
Volume 1444.6 Å³ per formula unit, formation energy -2.513 eV/atom